## Crystal structures (computed, machine-learned potential, ±5 kJ/mol per atom)

### KBiCPO7
Space group P2_1 (No. 4), 22 atoms in the conventional cell
Cell: a = 4.600 Å, b = 7.020 Å, c = 10.345 Å, β = 90.65 °
K ×2 at 0.6751 0.2409 0.3168; neighbours 9 O at 2.68–3.47 Å
Bi ×2 at 0.2703 0.7140 0.1530; neighbours 6 O at 2.13–2.80 Å
P ×2 at 0.1936 0.2167 0.0717; neighbours 4 O at 1.52–1.55 Å
C ×2 at 0.7090 0.7355 0.4219; neighbours 3 O at 1.25–1.28 Å
O ×2 at 0.1278 0.2038 0.4802; neighbours 1 C at 1.27 Å, 2 K at 2.68–3.06 Å
O ×2 at 0.6963 0.6337 0.3228; neighbours 1 C at 1.25 Å, 1 Bi at 2.68 Å, 1 K at 2.76 Å
O ×2 at 0.5590 0.8863 0.4390; neighbours 1 C at 1.28 Å, 2 K at 2.84–2.94 Å
O ×2 at 0.2807 0.3933 0.1483; neighbours 1 P at 1.52 Å, 1 Bi at 2.25 Å, 2 K at 2.72–3.47 Å
O ×2 at 0.2892 0.0434 0.1488; neighbours 1 P at 1.52 Å, 1 Bi at 2.31 Å, 1 K at 2.83 Å
O ×2 at 0.6901 0.7189 0.0688; neighbours 1 P at 1.55 Å, 2 Bi at 2.13–2.80 Å
O ×2 at 0.8595 0.2147 0.0486; neighbours 1 P at 1.55 Å, 1 Bi at 2.16 Å, 1 K at 2.92 Å
Volume 167.0 Å³ per formula unit, formation energy -1909 kJ/mol

---

### Li3BiSiCO7
Space group P-1 (No. 2), 26 atoms in the conventional cell
Cell: a = 4.770 Å, b = 7.183 Å, c = 9.138 Å, α = 94.65 °, β = 104.96 °, γ = 91.90 °
Li ×2 at 0.1492 0.8892 0.1015; neighbours 4 O at 1.89–1.98 Å
Li ×2 at 0.7108 0.9291 0.3045; neighbours 4 O at 1.96–2.02 Å
Li ×2 at 0.6678 0.5736 0.2377; neighbours 4 O at 1.88–2.15 Å
Si ×2 at 0.2482 0.7583 0.4152; neighbours 4 O at 1.61–1.65 Å
Bi ×2 at 0.1452 0.2618 0.3320; neighbours 6 O at 2.15–2.85 Å
C ×2 at 0.4380 0.2346 0.0198; neighbours 3 O at 1.27–1.30 Å
O ×2 at 0.5167 0.7767 0.1148; neighbours 1 C at 1.30 Å, 3 Li at 1.93–1.96 Å
O ×2 at 0.2193 0.1411 0.0404; neighbours 1 C at 1.28 Å, 2 Li at 1.89–1.98 Å, 1 Bi at 2.85 Å
O ×2 at 0.6105 0.3352 0.1290; neighbours 1 C at 1.27 Å, 1 Li at 1.88 Å, 1 Bi at 2.83 Å
O ×2 at 0.1293 0.9212 0.3076; neighbours 1 Si at 1.61 Å, 2 Li at 1.91–1.99 Å, 1 Bi at 2.44 Å
O ×2 at 0.0691 0.5627 0.3453; neighbours 1 Si at 1.61 Å, 1 Li at 1.92 Å, 1 Bi at 2.20 Å
O ×2 at 0.5978 0.7370 0.4312; neighbours 1 Si at 1.65 Å, 2 Li at 2.02–2.15 Å, 1 Bi at 2.19 Å
O ×2 at 0.7735 0.1863 0.4102; neighbours 1 Si at 1.64 Å, 1 Li at 1.99 Å, 1 Bi at 2.15 Å
Volume 150.5 Å³ per formula unit, formation energy -2744 kJ/mol

---

### Mg14BiCO16
Space group Pm (No. 6), 32 atoms in the conventional cell
Cell: a = 8.868 Å, b = 4.170 Å, c = 8.901 Å, β = 90.08 °
Mg ×1 at 0.4976 0.5000 0.9903; neighbours 6 O at 2.03–2.12 Å
Mg ×1 at 0.0089 0.5000 0.5031; neighbours 6 O at 2.04–2.11 Å
Mg ×1 at 0.2679 0.0000 0.9871; neighbours 5 O at 2.04–2.31 Å
Mg ×1 at 0.7238 0.0000 0.9810; neighbours 5 O at 1.99–2.09 Å
Mg ×1 at 0.2457 0.0000 0.5081; neighbours 6 O at 2.04–2.33 Å
Mg ×1 at 0.7747 0.0000 0.5057; neighbours 5 O at 2.08–2.18 Å
Mg ×1 at 0.0111 0.0000 0.7325; neighbours 5 O at 2.05–2.29 Å
Mg ×1 at 0.4938 0.0000 0.7543; neighbours 6 O at 2.03–2.31 Å
Mg ×1 at 0.0183 0.0000 0.2778; neighbours 5 O at 1.99–2.09 Å
Mg ×1 at 0.4945 0.0000 0.2237; neighbours 5 O at 2.08–2.17 Å
Mg ×1 at 0.2389 0.5000 0.7607; neighbours 6 O at 2.06–2.31 Å
Mg ×1 at 0.7746 0.5000 0.7604; neighbours 6 O at 2.09–2.44 Å
Mg ×1 at 0.2391 0.5000 0.2232; neighbours 6 O at 2.08–2.49 Å
Mg ×1 at 0.7724 0.5000 0.2269; neighbours 5 O at 2.09–2.57 Å
Bi ×1 at 0.5112 0.5000 0.4878; neighbours 6 O at 2.14–2.37 Å
C ×1 at 0.0246 0.0000 0.9752; neighbours 1 O at 1.21 Å
O ×1 at 0.0081 0.5000 0.7319; neighbours 5 Mg at 2.04–2.09 Å
O ×1 at 0.4995 0.5000 0.7521; neighbours 5 Mg at 2.09–2.44 Å, 1 Bi at 2.35 Å
O ×1 at 0.0033 0.5000 0.2742; neighbours 5 Mg at 2.04–2.14 Å
O ×1 at 0.4828 0.5000 0.2225; neighbours 5 Mg at 2.07–2.57 Å, 1 Bi at 2.37 Å
O ×1 at 0.2522 0.0000 0.7480; neighbours 6 Mg at 2.09–2.14 Å
O ×1 at 0.7538 0.0000 0.7496; neighbours 6 Mg at 2.08–2.31 Å
O ×1 at 0.2507 0.0000 0.2463; neighbours 6 Mg at 2.08–2.33 Å
O ×1 at 0.7229 0.0000 0.2775; neighbours 4 Mg at 2.08–2.18 Å
O ×1 at 0.9294 0.0000 0.0719; neighbours 1 C at 1.21 Å, 2 Mg at 1.99 Å
O ×1 at 0.4980 0.0000 0.9898; neighbours 6 Mg at 2.00–2.10 Å
O ×1 at 0.0095 0.0000 0.5027; neighbours 6 Mg at 2.00–2.09 Å
O ×1 at 0.4748 0.0000 0.5273; neighbours 2 Mg at 2.03 Å, 2 Bi at 2.14 Å
O ×1 at 0.2680 0.5000 0.9910; neighbours 5 Mg at 2.04–2.09 Å
O ×1 at 0.7268 0.5000 0.9965; neighbours 5 Mg at 2.03–2.14 Å
O ×1 at 0.2474 0.5000 0.5030; neighbours 5 Mg at 2.09–2.49 Å, 1 Bi at 2.34 Å
O ×1 at 0.7758 0.5000 0.5179; neighbours 4 Mg at 2.07–2.16 Å, 1 Bi at 2.36 Å
Volume 329.2 Å³ per formula unit, formation energy -7997 kJ/mol

---

### Mg6BiCO8
Space group P4/mmm (No. 123), 16 atoms in the conventional cell
Cell: a = 4.402 Å, c = 8.682 Å
Mg ×1 at 0.0000 0.0000 0.5000; neighbours 6 O at 2.05–2.20 Å
Mg ×1 at 0.5000 0.5000 0.5000; neighbours 6 O at 2.00–2.20 Å
Mg ×4 at 0.5000 0.0000 0.7390; neighbours 6 O at 2.08–2.27 Å
Bi ×1 at 0.5000 0.5000 0.0000; neighbours 6 O at 2.20–2.34 Å
C ×1 at 0.0000 0.0000 0.0000
O ×2 at 0.0000 0.0000 0.7364; neighbours 5 Mg at 2.05–2.20 Å
O ×2 at 0.5000 0.5000 0.7306; neighbours 5 Mg at 2.00–2.20 Å, 1 Bi at 2.34 Å
O ×2 at 0.5000 0.0000 0.0000; neighbours 2 Bi at 2.20 Å, 2 Mg at 2.27 Å
O ×2 at 0.5000 0.0000 0.5000; neighbours 6 Mg at 2.08–2.20 Å
Volume 168.2 Å³ per formula unit, formation energy -2960 kJ/mol

---

### Mg6BiCO8
Space group Cm (No. 8), 32 atoms in the conventional cell
Cell: a = 5.671 Å, b = 5.730 Å, c = 11.493 Å, β = 90.71 °
Mg ×2 at 0.4813 0.0000 0.9753; neighbours 6 O at 2.03–2.18 Å
Mg ×2 at 0.4949 0.0000 0.6020; neighbours 5 O at 2.03–2.11 Å
Mg ×4 at 0.2541 0.7469 0.7750; neighbours 6 O at 2.01–2.38 Å
Mg ×4 at 0.7375 0.2512 0.1781; neighbours 5 O at 2.03–2.37 Å
Bi ×2 at 0.9884 0.0000 0.4723; neighbours 5 O at 2.35–2.90 Å
C ×2 at 0.9536 0.0000 0.9834; neighbours 2 O at 1.33 Å
O ×2 at 0.0082 0.0000 0.7781; neighbours 4 Mg at 2.01 Å
O ×2 at 0.9875 0.0000 0.2200; neighbours 4 Mg at 2.07 Å, 1 Bi at 2.90 Å
O ×2 at 0.5014 0.0000 0.7858; neighbours 6 Mg at 2.02–2.18 Å
O ×2 at 0.4881 0.0000 0.1548; neighbours 5 Mg at 2.03–2.06 Å
O ×4 at 0.8132 0.1866 0.9779; neighbours 1 C at 1.33 Å, 4 Mg at 2.03–2.38 Å
O ×4 at 0.7475 0.2474 0.5832; neighbours 3 Mg at 2.03–2.20 Å, 2 Bi at 2.35–2.41 Å
Volume 186.7 Å³ per formula unit, formation energy -3386 kJ/mol

---

### Bi2C3N6
Space group C2/c (No. 15), 44 atoms in the conventional cell
Cell: a = 9.354 Å, b = 7.653 Å, c = 10.487 Å, β = 106.70 °
Bi ×8 at 0.9393 0.2469 0.4862; neighbours 6 N at 2.24–2.72 Å
C ×4 at 0.5000 0.4667 0.2500; neighbours 2 N at 1.22 Å
C ×8 at 0.1671 0.5901 0.2766; neighbours 2 N at 1.19–1.27 Å
N ×8 at 0.4930 0.4721 0.3647; neighbours 1 C at 1.22 Å, 2 Bi at 2.25–2.58 Å
N ×8 at 0.2082 0.6447 0.3962; neighbours 1 C at 1.27 Å, 2 Bi at 2.24–2.26 Å
N ×8 at 0.3705 0.0405 0.3359; neighbours 1 C at 1.19 Å, 2 Bi at 2.71 Å
Volume 179.8 Å³ per formula unit, formation energy 472 kJ/mol

---

### Bi3C3N7
Space group P2_12_12_1 (No. 19), 104 atoms in the conventional cell
Cell: a = 6.771 Å, b = 13.340 Å, c = 16.843 Å
Bi ×4 at 0.1176 0.5700 0.0828; neighbours 6 N at 2.25–2.76 Å
Bi ×4 at 0.3709 0.6588 0.3346; neighbours 5 N at 2.17–2.94 Å
Bi ×4 at 0.5733 0.4502 0.2020; neighbours 6 N at 2.18–2.97 Å
Bi ×4 at 0.6415 0.7086 0.1757; neighbours 6 N at 2.23–2.88 Å
Bi ×4 at 0.5430 0.5746 0.9405; neighbours 7 N at 2.33–2.88 Å
Bi ×4 at 0.8529 0.7371 0.3924; neighbours 7 N at 2.19–2.88 Å
C ×4 at 0.1056 0.9100 0.4955; neighbours 2 N at 1.22–1.24 Å
C ×4 at 0.5825 0.8881 0.4578; neighbours 2 N at 1.22–1.24 Å
C ×4 at 0.4099 0.4257 0.3902; neighbours 2 N at 1.22–1.24 Å
C ×4 at 0.8816 0.7231 0.9971; neighbours 2 N at 1.22–1.24 Å
C ×4 at 0.0936 0.7835 0.2135; neighbours 2 N at 1.23 Å
C ×4 at 0.9434 0.5608 0.2643; neighbours 2 N at 1.20–1.26 Å
N ×4 at 0.6913 0.5939 0.4408; neighbours 1 C at 1.22 Å, 3 Bi at 2.35–2.94 Å
N ×4 at 0.0182 0.9168 0.4311; neighbours 1 C at 1.24 Å, 2 Bi at 2.25–2.72 Å
N ×4 at 0.6244 0.8045 0.4811; neighbours 1 C at 1.22 Å, 2 Bi at 2.33–2.87 Å
N ×4 at 0.5414 0.9734 0.4329; neighbours 1 C at 1.24 Å, 3 Bi at 2.42–2.66 Å
N ×4 at 0.5231 0.3970 0.3390; neighbours 1 C at 1.22 Å, 2 Bi at 2.44–2.76 Å
N ×4 at 0.2967 0.4517 0.4444; neighbours 1 C at 1.24 Å, 2 Bi at 2.33–2.42 Å
N ×4 at 0.4170 0.6944 0.0307; neighbours 1 C at 1.22 Å, 3 Bi at 2.36–2.88 Å
N ×4 at 0.8430 0.6391 0.0242; neighbours 1 C at 1.24 Å, 2 Bi at 2.30–2.62 Å
N ×4 at 0.0164 0.7905 0.1476; neighbours 1 C at 1.23 Å, 2 Bi at 2.34–2.80 Å
N ×4 at 0.1576 0.7757 0.2814; neighbours 1 C at 1.23 Å, 3 Bi at 2.31–2.97 Å
N ×4 at 0.8633 0.5672 0.1970; neighbours 1 C at 1.26 Å, 3 Bi at 2.44–2.58 Å
N ×4 at 0.4806 0.4443 0.8289; neighbours 1 C at 1.20 Å, 3 Bi at 2.59–2.88 Å
N ×4 at 0.6267 0.7607 0.3016; neighbours 4 Bi at 2.19–2.87 Å
N ×4 at 0.4190 0.5923 0.2185; neighbours 3 Bi at 2.17–2.28 Å
Volume 190.2 Å³ per formula unit, formation energy 636 kJ/mol

---

### RbBiC4N4S4
Space group P2_12_12 (No. 18), 28 atoms in the conventional cell
Cell: a = 7.577 Å, b = 11.134 Å, c = 6.415 Å
Rb ×2 at 0.0000 0.0000 0.1906; neighbours 4 N at 3.01–3.07 Å, 8 S at 3.53–4.05 Å
Bi ×2 at 0.0000 0.5000 0.4179; neighbours 4 N at 2.70–2.91 Å, 4 S at 2.71–2.85 Å
C ×4 at 0.5415 0.1299 0.0645; neighbours 1 N at 1.17 Å, 1 S at 1.67 Å
C ×4 at 0.7909 0.2405 0.6146; neighbours 1 N at 1.17 Å, 1 S at 1.65 Å
S ×4 at 0.3985 0.1610 0.8750; neighbours 1 C at 1.67 Å, 1 Bi at 2.71 Å, 2 Rb at 3.87–4.05 Å
S ×4 at 0.1627 0.8999 0.6758; neighbours 1 C at 1.65 Å, 1 Bi at 2.85 Å, 2 Rb at 3.53–3.70 Å
N ×4 at 0.7367 0.8413 0.4281; neighbours 1 C at 1.17 Å, 1 Bi at 2.70 Å, 1 Rb at 3.07 Å
N ×4 at 0.3636 0.8904 0.2038; neighbours 1 C at 1.17 Å, 1 Bi at 2.91 Å, 1 Rb at 3.01 Å
Volume 270.6 Å³ per formula unit, formation energy 74 kJ/mol

## Crystal structure (±3 kJ/mol per atom)

Na2BiCPO7
Space group P2_1/m (No. 11), 24 atoms in the conventional cell
Cell: a = 5.286 Å, b = 6.852 Å, c = 9.323 Å, β = 90.78 °
Na ×4 at 0.7364 0.4873 0.7922; neighbours 6 O at 2.29–2.81 Å
Bi ×2 at 0.1899 0.7500 0.6106; neighbours 6 O at 2.22–2.85 Å
P ×2 at 0.2590 0.2500 0.6061; neighbours 4 O at 1.51–1.57 Å
C ×2 at 0.2375 0.7500 0.9020; neighbours 3 O at 1.24–1.32 Å
O ×2 at 0.7563 0.2500 0.9654; neighbours 1 C at 1.24 Å, 2 Na at 2.29 Å
O ×2 at 0.0231 0.7500 0.8279; neighbours 1 C at 1.32 Å, 1 Bi at 2.22 Å, 2 Na at 2.37 Å
O ×2 at 0.4383 0.7500 0.8220; neighbours 1 C at 1.31 Å, 1 Bi at 2.35 Å, 2 Na at 2.41 Å
O ×4 at 0.1134 0.0706 0.6611; neighbours 1 P at 1.54 Å, 1 Bi at 2.28 Å, 1 Na at 2.38 Å
O ×2 at 0.7648 0.7500 0.5621; neighbours 1 P at 1.57 Å, 1 Bi at 2.29 Å, 2 Na at 2.81 Å
O ×2 at 0.5348 0.2500 0.6498; neighbours 1 P at 1.51 Å, 2 Na at 2.35 Å, 1 Bi at 2.85 Å
Volume 168.8 Å³ per formula unit, formation energy −2353 kJ/mol